Rb2AgPrL6 in Fm-3m (No. 225): L = F, Br and I (calculated, machine-learned potential, ±3 kJ/mol per atom)

Rb2AgPrF6: a 9.274 Å; shortest distance from L 2.25 Å; energy of formation -2956 kJ/mol. Rb2AgPrBr6: a 11.255 Å; shortest distance from L 2.79 Å; energy of formation -1687 kJ/mol. Rb2AgPrI6: a 12.037 Å; shortest distance from L 2.96 Å; energy of formation -1313 kJ/mol.

---

Crystal structures of PrAg2 (±0.5 kcal/mol)

1) Imma, 68.2 Å³ per formula unit, relative energy 0.0 kcal/mol; a = 4.789 Å, b = 6.968 Å, c = 8.178 Å
   Pr (0.500, 0.250, 0.968): 12 Ag at 3.19–3.34 Å, 6 Pr at 3.52–4.79 Å
   Ag (0.000, 0.538, 0.834): 4 Ag at 2.76–2.95 Å, 6 Pr at 3.19–3.34 Å

2) P6/mmm, 67.7 Å³ per formula unit, relative energy 0.4 kcal/mol; a = 4.818 Å, c = 3.367 Å
   Pr (0.000, 0.000, 0.000): 12 Ag at 3.25 Å, 8 Pr at 3.37–4.82 Å
   Ag (0.333, 0.667, 0.500): 5 Ag at 2.78–3.37 Å, 6 Pr at 3.25 Å

---

Crystal structures of PrAl (±1.3 kJ/mol)

A) Pm-3m, 50.4 Å³ per formula unit, energy above the lowest 5.9 kJ/mol; a = 3.694 Å
   Pr (0.000, 0.000, 0.000): 8 Al at 3.20 Å, 6 Pr at 3.69 Å
   Al (0.500, 0.500, 0.500): 8 Pr at 3.20 Å

B) Cmcm, 49.6 Å³ per formula unit, energy above the lowest 0.0 kJ/mol; a = 9.170 Å, b = 7.637 Å, c = 5.663 Å
   Pr (0.178, 0.660, 0.750): 8 Al at 3.15–3.49 Å, 9 Pr at 3.27–4.97 Å
   Al (0.500, 0.806, 0.750): 2 Al at 2.74 Å, 8 Pr at 3.15–3.28 Å
   Al (0.500, 0.500, 0.500): 4 Al at 2.74–2.83 Å, 8 Pr at 3.38–3.49 Å

C) Pbcm, 49.7 Å³ per formula unit, energy above the lowest 0.1 kJ/mol; a = 5.944 Å, b = 11.769 Å, c = 5.687 Å
   Pr (0.165, 0.491, 0.750): 8 Al at 3.16–3.47 Å, 9 Pr at 3.27–4.90 Å
   Pr (0.408, 0.166, 0.750): 8 Al at 3.15–3.54 Å, 9 Pr at 3.27–4.96 Å
   Al (0.928, 0.250, 0.500): 4 Al at 2.75–2.84 Å, 8 Pr at 3.34–3.54 Å
   Al (0.666, 0.400, 0.750): 2 Al at 2.75 Å, 8 Pr at 3.15–3.32 Å

---

Crystal structures of Pr2Co2Al (±7 meV/atom)

a) Immm, 99.4 Å³ per formula unit, energy above the lowest 13 meV/atom
   Pr: 6 Co at 2.98–3.00 Å, 4 Al at 3.30 Å, 7 Pr at 3.46–4.10 Å
   Al: 4 Co at 2.52 Å, 8 Pr at 3.30 Å
   Co: 2 Al at 2.52 Å, 2 Co at 2.67–2.94 Å, 6 Pr at 2.98–3.00 Å
b) C2/c, 99.5 Å³ per formula unit, energy above the lowest 0 meV/atom
   Pr: 6 Co at 2.93–3.06 Å, 4 Al at 3.19–3.42 Å, 8 Pr at 3.52–5.00 Å
   Al: 4 Co at 2.57 Å, 8 Pr at 3.19–3.42 Å
   Co: 2 Co at 2.42–3.11 Å, 2 Al at 2.57 Å, 6 Pr at 2.93–3.06 Å

---

Relaxed crystal structures (±1.2 kcal/mol per atom)

### Pr9Al5S21
Space group R3 (No. 146), 210 atoms in the conventional cell
Cell: a = 17.186 Å, c = 17.978 Å
Pr ×9 at 0.3000 0.4636 0.5821; neighbours 8 S at 2.82–3.61 Å
Pr ×9 at 0.9706 0.7952 0.2512; neighbours 8 S at 2.80–3.23 Å
Pr ×9 at 0.9770 0.8039 0.5743; neighbours 8 S at 2.83–3.71 Å
Pr ×9 at 0.0292 0.2020 0.4097; neighbours 8 S at 2.79–3.77 Å
Pr ×9 at 0.0281 0.2034 0.7542; neighbours 8 S at 2.81–3.23 Å
Pr ×9 at 0.6967 0.5337 0.4102; neighbours 8 S at 2.83–3.60 Å
Al ×9 at 0.0036 0.6656 0.3875; neighbours 4 S at 2.20–2.25 Å
Al ×9 at 0.6733 0.6699 0.5541; neighbours 4 S at 2.20–2.25 Å
Al ×3 at 0.0000 0.0000 0.8545; neighbours 6 S at 2.41–2.47 Å
Al ×3 at 0.0000 0.0000 0.1673; neighbours 6 S at 2.33–2.59 Å
Al ×3 at 0.0000 0.0000 0.6712; neighbours 6 S at 2.33–2.60 Å
Al ×3 at 0.0000 0.0000 0.3511; neighbours 6 S at 2.40–2.48 Å
S ×9 at 0.0031 0.6674 0.5099; neighbours 1 Al at 2.20 Å, 3 Pr at 2.84–2.86 Å
S ×9 at 0.6661 0.6665 0.3431; neighbours 1 Al at 2.20 Å, 3 Pr at 2.82–2.87 Å
S ×9 at 0.1132 0.7918 0.3360; neighbours 1 Al at 2.24 Å, 3 Pr at 2.84–3.02 Å
S ×9 at 0.1108 0.7990 0.6733; neighbours 1 Al at 2.23 Å, 3 Pr at 2.82–2.98 Å
S ×9 at 0.7691 0.1273 0.3390; neighbours 1 Al at 2.25 Å, 3 Pr at 2.80–2.94 Å
S ×9 at 0.5655 0.5399 0.5067; neighbours 1 Al at 2.24 Å, 3 Pr at 2.81–3.00 Å
S ×9 at 0.8892 0.2007 0.5018; neighbours 1 Al at 2.23 Å, 3 Pr at 2.87–2.98 Å
S ×9 at 0.2192 0.8740 0.5067; neighbours 1 Al at 2.25 Å, 3 Pr at 2.79–2.97 Å
S ×9 at 0.9815 0.8710 0.4178; neighbours 1 Al at 2.40 Å, 4 Pr at 2.85–3.23 Å
S ×9 at 0.9842 0.8808 0.7684; neighbours 2 Al at 2.47–2.60 Å, 4 Pr at 2.86–3.71 Å
S ×9 at 0.6498 0.2072 0.4381; neighbours 1 Al at 2.33 Å, 4 Pr at 2.83–3.61 Å
S ×9 at 0.0168 0.1194 0.2639; neighbours 2 Al at 2.48–2.59 Å, 4 Pr at 2.87–3.60 Å
S ×9 at 0.0127 0.1239 0.6079; neighbours 1 Al at 2.33 Å, 4 Pr at 2.83–3.77 Å
S ×9 at 0.3538 0.7973 0.5878; neighbours 1 Al at 2.41 Å, 4 Pr at 2.83–3.23 Å
Volume 766.4 Å³ per formula unit, formation energy -1661 kcal/mol

### Sr2CaI6
Space group P4_2/mnm (No. 136), 18 atoms in the conventional cell
Cell: a = 7.523 Å, c = 14.411 Å
Sr ×4 at 0.5000 0.5000 0.3334; neighbours 6 I at 3.24 Å
Ca ×2 at 0.5000 0.5000 0.0000; neighbours 6 I at 3.11–3.13 Å
I ×8 at 0.6955 0.3045 0.1605; neighbours 1 Ca at 3.11 Å, 2 Sr at 3.24 Å
I ×4 at 0.7058 0.2942 0.5000; neighbours 1 Ca at 3.13 Å, 2 Sr at 3.25 Å
Volume 407.9 Å³ per formula unit, formation energy -391 kcal/mol

### MgSb
Space group Imm2 (No. 44), 12 atoms in the conventional cell
Cell: a = 4.525 Å, b = 9.525 Å, c = 7.547 Å
Mg ×2 at 0.5000 0.5000 0.3471; neighbours 5 Sb at 2.90–2.94 Å, 4 Mg at 3.35 Å
Mg ×4 at 0.0000 0.6783 0.5852; neighbours 5 Sb at 2.84–3.04 Å, 3 Mg at 3.35–3.40 Å
Sb ×4 at 0.0000 0.3361 0.2088; neighbours 5 Mg at 2.84–2.94 Å, 2 Sb at 3.12–3.21 Å
Sb ×2 at 0.5000 0.5000 0.7312; neighbours 5 Mg at 2.90–3.04 Å, 2 Sb at 3.21 Å
Volume 54.2 Å³ per formula unit, formation energy -13 kcal/mol

---

Crystal structures of PrCuAl (±0.5 kcal/mol)

a) Cm, 61.0 Å³ per formula unit, energy above the lowest 7.3 kcal/mol; a = 11.428 Å, b = 4.224 Å, c = 8.441 Å, β = 116.0 °
   Pr: 6 to 8 Cu at 2.86–4.18 Å, 6 Al at 3.16–3.43 Å, 5 to 7 Pr at 3.03–4.99 Å
   Al: 2 to 5 Cu at 2.50–2.73 Å, 1 to 2 Al at 2.87–2.96 Å, 5 to 7 Pr at 3.16–3.43 Å
   Cu: 3 to 4 Al at 2.50–2.73 Å, 1 to 2 Cu at 2.60–2.85 Å, 6 to 7 Pr at 2.86–4.18 Å
b) P-62m, 60.8 Å³ per formula unit, energy above the lowest 0.0 kcal/mol; a = 7.136 Å, c = 4.138 Å
   Pr: 6 Cu at 2.98–4.14 Å, 6 Al at 3.25–3.32 Å, 6 Pr at 3.70–4.14 Å
   Al: 4 Cu at 2.64–2.82 Å, 2 Al at 2.83 Å, 6 Pr at 3.25–3.32 Å
   Cu: 3 to 6 Al at 2.64–2.82 Å, 6 Pr at 2.98–4.14 Å

---

Crystal structures of Mg16PrAl12 (±19 kJ/mol)

A) I-43m, 583.4 Å³ per formula unit, energy above the lowest 0.0 kJ/mol; a = 10.528 Å
   Pr: 12 Al at 3.23 Å, 4 Mg at 3.30 Å
   Mg: 6 to 8 Mg at 3.02–3.50 Å, 5 to 6 Al at 2.83–3.19 Å, 0 to 1 Pr at 3.30 Å
   Al: 3 Al at 2.71–2.79 Å, 7 Mg at 2.83–3.19 Å, 1 Pr at 3.23 Å
B) R3m, 585.4 Å³ per formula unit, energy above the lowest 22.7 kJ/mol; a = 15.095 Å, c = 8.899 Å
   Pr: 7 Mg at 3.11–3.56 Å, 9 Al at 3.24 Å
   Mg: 4 to 12 Al at 2.79–3.23 Å, 3 to 7 Mg at 3.05–3.41 Å, 0 to 1 Pr at 3.11–3.56 Å
   Al: 3 Al at 2.66–2.81 Å, 6 to 8 Mg at 2.79–3.23 Å, 0 to 1 Pr at 3.24 Å

---

Crystal structures of Pr3Zn2As6 (±7 meV/atom)

1) Pmmn, 241.2 Å³ per formula unit, relative energy 0 meV/atom
   Pr: 8 As at 2.99–3.08 Å, 2 to 3 Zn at 3.30–3.54 Å, 4 Pr at 3.90–4.03 Å
   Zn: 4 As at 2.46–2.62 Å, 2 Zn at 3.04 Å, 4 Pr at 3.30–3.54 Å
   As: 0 to 4 As at 2.81 Å, 4 Pr at 2.99–3.08 Å, 0 to 3 Zn at 2.46–2.62 Å
2) P1, 256.2 Å³ per formula unit, relative energy 212 meV/atom
   Pr: 7 to 10 As at 2.88–3.96 Å, 1 to 4 Zn at 3.00–3.89 Å, 4 to 7 Pr at 4.08–4.92 Å
   Zn: 4 to 5 As at 2.39–2.83 Å, 3 to 4 Pr at 3.00–3.89 Å, 0 to 1 Zn at 2.65 Å
   As: 1 to 2 Zn at 2.39–2.83 Å, 0 to 2 As at 2.41–2.57 Å, 4 to 5 Pr at 2.88–3.96 Å